## Average voltages against Li, lowest structures at 0 K (calculated, machine-learned potential, ±0.17 V)

Mn2P3O10: step Mn2P3O10 to LiMn2P3O10; Li per unit of it 0 to 1; voltage against Li metal 4.63 V. Mn2P3O11: step Mn2P3O11 to LiMn2P3O11; Li per unit of it 0 to 1; voltage against Li metal 4.70 V. Mn2P3O12: step LiMn2P3O12 to Li2Mn2P3O12; Li per unit of it 1 to 2; voltage against Li metal 4.72 V. Mn2P3O12: step Li2Mn2P3O12 to Li3Mn2P3O12; Li per unit of it 2 to 3; voltage against Li metal 4.40 V. Mn2P3O12: step Li3Mn2P3O12 to Li5Mn2P3O12; Li per unit of it 3 to 5; voltage against Li metal 3.73 V. Mn2P5O15: step Mn2P5O15 to LiMn2P5O15; Li per unit of it 0 to 1; voltage against Li metal 4.55 V.